Crystal structures (computed, ±0.05 eV per atom)

### CoI2O10
Space group P2_1/c (No. 14), 26 atoms in the conventional cell
Cell: a = 7.456 Å, b = 6.256 Å, c = 7.509 Å, β = 98.66 °
Co ×2; neighbours 6 O at 1.76–1.90 Å
I ×4; neighbours 4 O at 1.82–2.41 Å
O ×4; neighbours 1 Co at 1.80 Å
O ×4; neighbours 1 I at 1.82 Å
O ×4; neighbours 1 Co at 1.76 Å
O ×4; neighbours 1 I at 1.88 Å, 1 Co at 1.90 Å
O ×4; neighbours 2 I at 1.82–2.41 Å
Volume 173.1 Å³ per formula unit, formation energy 2.94 eV per formula unit

### ScCoB4
Space group Pbam (No. 55), 24 atoms in the conventional cell
Cell: a = 5.761 Å, b = 11.139 Å, c = 3.215 Å
Sc ×4; neighbours 14 B at 2.46–2.62 Å, 4 Co at 2.90–2.99 Å, 5 Sc at 3.22–3.65 Å
Co ×4; neighbours 10 B at 2.12–2.23 Å, 3 Co at 2.55–3.22 Å, 4 Sc at 2.90–2.99 Å
B ×4; neighbours 3 B at 1.72–1.79 Å, 2 Co at 2.12 Å, 4 Sc at 2.57–2.61 Å
B ×4; neighbours 3 B at 1.70–1.78 Å, 2 Co at 2.18 Å, 4 Sc at 2.58 Å
B ×4; neighbours 3 B at 1.69–1.71 Å, 4 Co at 2.21–2.23 Å, 2 Sc at 2.46 Å
B ×4; neighbours 3 B at 1.71–1.79 Å, 2 Co at 2.18 Å, 4 Sc at 2.53–2.62 Å
Volume 51.6 Å³ per formula unit, formation energy -3.94 eV per formula unit

### Na2Zn5P4O16
Space group Pbcn (No. 60), 108 atoms in the conventional cell
Cell: a = 10.338 Å, b = 8.491 Å, c = 16.505 Å
Na ×8; neighbours 5 O at 2.28–2.93 Å
Zn ×8; neighbours 4 O at 1.90–1.99 Å
Zn ×8; neighbours 4 O at 1.91–1.98 Å
Zn ×4; neighbours 4 O at 1.94–1.96 Å
P ×8; neighbours 4 O at 1.52–1.56 Å
P ×8; neighbours 4 O at 1.51–1.57 Å
O ×8; neighbours 1 P at 1.53 Å, 1 Zn at 1.95 Å, 1 Na at 2.38 Å
O ×8; neighbours 1 P at 1.53 Å, 1 Zn at 1.94 Å, 1 Na at 2.28 Å
O ×8; neighbours 1 P at 1.56 Å, 2 Zn at 1.98 Å
O ×8; neighbours 1 P at 1.54 Å, 1 Zn at 1.92 Å, 1 Na at 2.33 Å
O ×8; neighbours 1 P at 1.51 Å, 1 Zn at 1.90 Å
O ×8; neighbours 1 P at 1.53 Å, 1 Zn at 1.91 Å, 1 Na at 2.46 Å
O ×8; neighbours 1 P at 1.57 Å, 2 Zn at 1.97–1.99 Å
O ×8; neighbours 1 P at 1.52 Å, 1 Zn at 1.96 Å, 1 Na at 2.93 Å
Volume 362.2 Å³ per formula unit, formation energy -64.07 eV per formula unit

### Ag2In2SiS6
Space group Cc (No. 9), 44 atoms in the conventional cell
Cell: a = 12.106 Å, b = 7.141 Å, c = 12.067 Å, β = 109.42 °
In ×4; neighbours 4 S at 2.46–2.48 Å
In ×4; neighbours 4 S at 2.46–2.50 Å
Si ×4; neighbours 4 S at 2.11–2.13 Å
Ag ×4; neighbours 4 S at 2.55–2.74 Å
Ag ×4; neighbours 4 S at 2.52–2.67 Å
S ×4; neighbours 2 In at 2.46 Å, 2 Ag at 2.52–2.55 Å
S ×4; neighbours 1 Si at 2.13 Å, 1 In at 2.47 Å, 1 Ag at 2.58 Å
S ×4; neighbours 2 In at 2.46 Å, 2 Ag at 2.56 Å
S ×4; neighbours 1 Si at 2.11 Å, 1 In at 2.48 Å, 1 Ag at 2.74 Å
S ×4; neighbours 1 Si at 2.11 Å, 1 In at 2.50 Å, 1 Ag at 2.67 Å
S ×4; neighbours 1 Si at 2.12 Å, 1 In at 2.46 Å, 1 Ag at 2.62 Å
Volume 245.9 Å³ per formula unit, formation energy -7.10 eV per formula unit

### K8Zr6BBr20
Space group Fm-3m (No. 225), 140 atoms in the conventional cell
Cell: a = 16.064 Å
K ×32; neighbours 10 Br at 3.06–3.85 Å
Zr ×24; neighbours 1 B at 2.30 Å, 5 Br at 2.72–2.85 Å
B ×4; neighbours 6 Zr at 2.30 Å
Br ×48; neighbours 2 Zr at 2.72 Å, 4 K at 3.85 Å
Br ×24; neighbours 1 Zr at 2.85 Å, 4 K at 3.24 Å
Br ×8; neighbours 4 K at 3.06 Å
Volume 1036.3 Å³ per formula unit, formation energy -62.27 eV per formula unit
Same arrangement of atoms: Na8Zr6BBr20

### Sr19Cu19O41
Space group Amm2 (No. 38), 158 atoms in the conventional cell
Cell: a = 3.501 Å, b = 105.140 Å, c = 5.526 Å
Sr ×4; neighbours 8 O at 2.59–2.64 Å
Sr ×4; neighbours 8 O at 2.61–2.63 Å
Sr ×4; neighbours 8 O at 2.62 Å
Sr ×4; neighbours 8 O at 2.62 Å
Sr ×4; neighbours 8 O at 2.62 Å
Sr ×4; neighbours 9 O at 2.55–2.73 Å
Sr ×4; neighbours 10 O at 2.60–2.93 Å
Sr ×4; neighbours 9 O at 2.56–2.70 Å
Sr ×4; neighbours 9 O at 2.56–2.69 Å
Sr ×2; neighbours 10 O at 2.59–2.93 Å
Cu ×4; neighbours 4 O at 1.82–1.92 Å
Cu ×4; neighbours 4 O at 1.93–1.96 Å
Cu ×4; neighbours 4 O at 1.95 Å
Cu ×4; neighbours 4 O at 1.95 Å
Cu ×4; neighbours 4 O at 1.95 Å
Cu ×4; neighbours 4 O at 1.82–1.91 Å
Cu ×4; neighbours 4 O at 1.82–1.91 Å
Cu ×2; neighbours 6 O at 1.76–2.25 Å
Cu ×4; neighbours 6 O at 1.76–2.28 Å
Cu ×4; neighbours 4 O at 1.95 Å
O ×4; neighbours 2 Cu at 1.92 Å, 4 Sr at 2.59–2.73 Å
O ×4; neighbours 2 Cu at 1.95 Å, 4 Sr at 2.61–2.64 Å
O ×4; neighbours 2 Cu at 1.95 Å, 4 Sr at 2.62 Å
O ×4; neighbours 2 Cu at 1.95 Å, 4 Sr at 2.62 Å
O ×4; neighbours 2 Cu at 1.95 Å, 4 Sr at 2.62 Å
O ×4; neighbours 2 Cu at 1.95 Å, 4 Sr at 2.62 Å
O ×4; neighbours 2 Cu at 1.95 Å, 4 Sr at 2.62 Å
O ×4; neighbours 2 Cu at 1.92 Å, 4 Sr at 2.60–2.71 Å
O ×4; neighbours 2 Cu at 1.82–2.28 Å, 4 Sr at 2.55–2.63 Å
O ×4; neighbours 2 Cu at 1.84–2.04 Å, 4 Sr at 2.59–2.67 Å
O ×4; neighbours 2 Cu at 1.90 Å, 4 Sr at 2.68 Å
O ×4; neighbours 2 Cu at 1.91 Å, 4 Sr at 2.68 Å
O ×4; neighbours 2 Cu at 1.82–2.25 Å, 4 Sr at 2.56–2.63 Å
O ×4; neighbours 2 Cu at 1.82–2.22 Å, 4 Sr at 2.56–2.63 Å
O ×4; neighbours 2 Cu at 1.83–2.07 Å, 4 Sr at 2.58–2.68 Å
O ×4; neighbours 2 Cu at 1.76 Å, 4 Sr at 2.60–2.93 Å
O ×2; neighbours 2 Cu at 1.76 Å, 4 Sr at 2.59–2.93 Å
O ×4; neighbours 2 Cu at 1.95 Å, 4 Sr at 2.61–2.63 Å
O ×4; neighbours 2 Cu at 1.95 Å, 4 Sr at 2.62 Å
O ×4; neighbours 2 Cu at 1.95 Å, 4 Sr at 2.62 Å
O ×4; neighbours 2 Cu at 1.84–2.05 Å, 4 Sr at 2.59–2.67 Å
Volume 1017.1 Å³ per formula unit, formation energy -150.39 eV per formula unit

Crystal structures (±0.05 eV/atom)

Rb2NiH8P4O16
Space group P-1 (No. 2), 31 atoms in the conventional cell
Cell: a = 6.907 Å, b = 7.280 Å, c = 7.670 Å, α = 81.66 °, β = 70.05 °, γ = 85.22 °
Rb ×2 at 0.4038 0.2799 0.2057
Ni ×1 at 0.0000 0.5000 0.0000
P ×2 at 0.7344 0.8032 0.2586
P ×2 at 0.1502 0.7302 0.2627
H ×2 at 0.4207 0.7313 0.4248
H ×2 at 0.2373 0.9650 0.0506
H ×2 at 0.8847 0.3163 0.3453
H ×2 at 0.8843 0.1793 0.2042
O ×2 at 0.7435 0.6506 0.1444
O ×2 at 0.5402 0.7916 0.4379
O ×2 at 0.7584 0.9965 0.1561
O ×2 at 0.9080 0.7679 0.3576
O ×2 at 0.1872 0.6152 0.1067
O ×2 at 0.2271 0.6494 0.4183
O ×2 at 0.2454 0.9249 0.1796
O ×2 at 0.9517 0.2868 0.2176
Volume 358.4 Å³ per formula unit, formation energy -1.952 eV/atom

Cr3NbP6O24
Space group P1 (No. 1), 34 atoms in the conventional cell
Cell: a = 8.247 Å, b = 8.257 Å, c = 8.562 Å, α = 90.13 °, β = 118.45 °, γ = 119.71 °
Nb ×1 at 0.7176 0.8602 0.5770
Cr ×1 at 0.2878 0.1375 0.4304
Cr ×1 at 0.7194 0.3612 0.0833
Cr ×1 at 0.2851 0.6445 0.9223
P ×1 at 0.7848 0.0372 0.2459
P ×1 at 0.4899 0.4595 0.2430
P ×1 at 0.2108 0.7468 0.2507
P ×1 at 0.7845 0.2676 0.7483
P ×1 at 0.4871 0.5190 0.7524
P ×1 at 0.2354 0.9676 0.7521
O ×1 at 0.4360 0.1239 0.9357
O ×1 at 0.7976 0.3175 0.9279
O ×1 at 0.9840 0.0253 0.2999
O ×1 at 0.6210 0.5008 0.9397
O ×1 at 0.8453 0.2420 0.2322
O ×1 at 0.7437 0.0142 0.4044
O ×1 at 0.3205 0.3026 0.2739
O ×1 at 0.6311 0.3941 0.2284
O ×1 at 0.9926 0.6037 0.2323
O ×1 at 0.5991 0.2695 0.5807
O ×1 at 0.7413 0.0611 0.7207
O ×1 at 0.3256 0.3293 0.5927
O ×1 at 0.6633 0.6518 0.4052
O ×1 at 0.2629 0.9561 0.2812
O ×1 at 0.3944 0.7423 0.4186
O ×1 at 0.0001 0.4077 0.7651
O ×1 at 0.3539 0.5910 0.7626
O ×1 at 0.6596 0.6817 0.7184
O ×1 at 0.2660 0.9781 0.5912
O ×1 at 0.1701 0.7633 0.7723
O ×1 at 0.3697 0.4953 0.0617
O ×1 at 0.0343 0.9751 0.7089
O ×1 at 0.2032 0.6955 0.0763
O ×1 at 0.5825 0.8770 0.0648
Volume 423.0 Å³ per formula unit, formation energy -2.280 eV/atom